Crystal structures (computed, from a machine-learned potential, ±1.5 kcal/mol per atom)

### LiCrVP2O8F2
Space group P-1 (No. 2), 30 atoms in the conventional cell
Cell: a = 6.760 Å, b = 7.153 Å, c = 7.736 Å, α = 86.93 °, β = 87.75 °, γ = 62.10 °
Li ×2 at 0.2548 0.8216 0.3151; neighbours 1 F at 1.89 Å, 4 O at 2.01–2.15 Å
V ×1 at 0.0000 0.0000 0.0000; neighbours 4 O at 1.79–1.97 Å, 2 F at 1.94 Å
V ×1 at 0.5000 0.0000 0.5000; neighbours 4 O at 1.81–1.96 Å, 2 F at 1.90 Å
Cr ×1 at 0.5000 0.5000 0.0000; neighbours 4 O at 1.94 Å, 2 F at 1.94 Å
Cr ×1 at 0.0000 0.5000 0.5000; neighbours 2 F at 1.93 Å, 4 O at 1.94–1.97 Å
P ×2 at 0.2774 0.2462 0.8432; neighbours 4 O at 1.51–1.58 Å
P ×2 at 0.7831 0.2406 0.3410; neighbours 4 O at 1.50–1.57 Å
O ×2 at 0.4085 0.5952 0.7628; neighbours 1 P at 1.50 Å, 1 Cr at 1.94 Å
O ×2 at 0.2932 0.9162 0.5653; neighbours 1 P at 1.57 Å, 1 V at 1.81 Å, 1 Li at 2.15 Å
O ×2 at 0.2020 0.0839 0.9285; neighbours 1 P at 1.58 Å, 1 V at 1.79 Å
O ×2 at 0.3435 0.3330 0.9910; neighbours 1 P at 1.51 Å, 1 Cr at 1.94 Å
O ×2 at 0.0829 0.4071 0.7384; neighbours 1 P at 1.51 Å, 1 Cr at 1.94 Å
O ×2 at 0.8426 0.3273 0.4953; neighbours 1 P at 1.52 Å, 1 Cr at 1.97 Å, 1 Li at 2.03 Å
O ×2 at 0.0095 0.8958 0.7681; neighbours 1 P at 1.53 Å, 1 V at 1.97 Å, 1 Li at 2.07 Å
O ×2 at 0.4833 0.1198 0.7254; neighbours 1 P at 1.55 Å, 1 V at 1.96 Å, 1 Li at 2.01 Å
F ×2 at 0.7655 0.2649 0.9072; neighbours 1 Li at 1.89 Å, 1 V at 1.94 Å, 1 Cr at 1.94 Å
F ×2 at 0.7308 0.7354 0.5831; neighbours 1 V at 1.90 Å, 1 Cr at 1.93 Å
Volume 165.1 Å³ per formula unit, formation energy −904 kcal/mol

### PuH6CP2O8
Space group P2_1/c (No. 14), 72 atoms in the conventional cell
Cell: a = 5.209 Å, b = 8.270 Å, c = 16.906 Å, β = 104.45 °
Pu ×4 at 0.7242 0.6612 0.8690; neighbours 8 O at 2.21–2.99 Å
P ×4 at 0.8798 0.3283 0.7556; neighbours 3 O at 1.52 Å, 1 C at 1.79 Å
P ×4 at 0.2695 0.3898 0.9208; neighbours 3 O at 1.52 Å, 1 C at 1.79 Å
H ×4 at 0.9050 0.2181 0.8858; neighbours 1 C at 1.09 Å
H ×4 at 0.1621 0.1439 0.8435; neighbours 1 C at 1.09 Å
H ×4 at 0.8089 0.0780 0.0681; neighbours 1 O at 0.97 Å
H ×4 at 0.7162 0.2252 0.0162; neighbours 1 O at 0.97 Å
H ×4 at 0.6945 0.0104 0.9357; neighbours 1 O at 0.98 Å
H ×4 at 0.5714 0.0119 0.8404; neighbours 1 O at 0.97 Å
C ×4 at 0.0546 0.2517 0.8536; neighbours 2 H at 1.09 Å, 2 P at 1.79 Å
O ×4 at 0.9369 0.8322 0.8019; neighbours 1 P at 1.52 Å, 1 Pu at 2.27 Å
O ×4 at 0.1041 0.5408 0.9259; neighbours 1 P at 1.53 Å, 1 Pu at 2.21 Å
O ×4 at 0.5088 0.4288 0.8878; neighbours 1 P at 1.52 Å, 1 Pu at 2.29 Å
O ×4 at 0.7809 0.4982 0.7671; neighbours 1 P at 1.53 Å, 1 Pu at 2.26 Å
O ×4 at 0.3516 0.7120 0.7756; neighbours 1 P at 1.53 Å, 1 Pu at 2.21 Å
O ×4 at 0.5833 0.9502 0.8899; neighbours 2 H at 0.97 Å, 1 Pu at 2.55 Å
O ×4 at 0.6469 0.6950 0.9965; neighbours 1 P at 1.53 Å, 1 Pu at 2.31 Å
O ×4 at 0.8482 0.1393 0.0239; neighbours 2 H at 0.97 Å, 1 Pu at 2.99 Å
Volume 176.3 Å³ per formula unit, formation energy −750 kcal/mol

### ThB2O5
Space group C2/c (No. 15), 64 atoms in the conventional cell
Cell: a = 11.562 Å, b = 6.924 Å, c = 10.154 Å, β = 101.36 °
Th ×8 at 0.1815 0.1963 0.8058; neighbours 8 O at 2.33–2.60 Å
B ×8 at 0.0263 0.7479 0.5014; neighbours 3 O at 1.36 Å
B ×8 at 0.8658 0.6925 0.6416; neighbours 3 O at 1.36 Å
O ×8 at 0.9658 0.6717 0.5913; neighbours 2 B at 1.36 Å
O ×8 at 0.8177 0.4667 0.1899; neighbours 1 B at 1.37 Å, 2 Th at 2.33–2.42 Å
O ×8 at 0.6884 0.3633 0.8425; neighbours 1 B at 1.36 Å, 2 Th at 2.33–2.60 Å
O ×8 at 0.1468 0.2513 0.0313; neighbours 1 B at 1.37 Å, 2 Th at 2.35–2.43 Å
O ×8 at 0.0232 0.8117 0.1244; neighbours 1 B at 1.37 Å, 2 Th at 2.33–2.60 Å
Volume 99.6 Å³ per formula unit, formation energy −604 kcal/mol

### Li3Fe5OF11
Space group P1 (No. 1), 20 atoms in the conventional cell
Cell: a = 5.134 Å, b = 5.543 Å, c = 9.069 Å, α = 73.33 °, β = 88.83 °, γ = 62.98 °
Li ×1 at 0.9839 0.0352 0.0017; neighbours 6 F at 1.90–2.34 Å
Li ×1 at 0.1971 0.5808 0.7288; neighbours 4 F at 1.88–2.36 Å, 1 O at 1.92 Å
Li ×1 at 0.7195 0.5277 0.2384; neighbours 5 F at 1.90–2.25 Å
Fe ×1 at 0.5196 0.9950 0.5025; neighbours 1 O at 1.96 Å, 5 F at 1.98–2.27 Å
Fe ×1 at 0.5441 0.9194 0.8558; neighbours 6 F at 1.99–2.15 Å
Fe ×1 at 0.0486 0.8809 0.3507; neighbours 1 O at 1.93 Å, 5 F at 2.06–2.22 Å
Fe ×1 at 0.8205 0.4105 0.5991; neighbours 1 O at 1.95 Å, 5 F at 2.01–2.26 Å
Fe ×1 at 0.2876 0.4116 0.0925; neighbours 6 F at 1.98–2.13 Å
O ×1 at 0.9369 0.7113 0.5421; neighbours 1 Li at 1.92 Å, 3 Fe at 1.93–1.96 Å
F ×1 at 0.5687 0.2131 0.6489; neighbours 3 Fe at 2.01–2.15 Å, 1 Li at 2.36 Å
F ×1 at 0.4818 0.7096 0.7122; neighbours 1 Li at 1.88 Å, 3 Fe at 2.09–2.26 Å
F ×1 at 0.9891 0.6876 0.1937; neighbours 2 Li at 1.94–2.19 Å, 2 Fe at 2.04–2.11 Å
F ×1 at 0.5634 0.1981 0.9652; neighbours 1 Li at 1.92 Å, 2 Fe at 1.98–2.10 Å
F ×1 at 0.0840 0.1825 0.4562; neighbours 3 Fe at 1.98–2.22 Å
F ×1 at 0.0567 0.1787 0.1542; neighbours 2 Li at 1.90–2.25 Å, 2 Fe at 2.07 Å
F ×1 at 0.9821 0.7030 0.8904; neighbours 2 Li at 1.91–2.34 Å, 2 Fe at 1.99–2.13 Å
F ×1 at 0.4482 0.7054 0.0531; neighbours 2 Li at 1.91–2.20 Å, 2 Fe at 2.03–2.08 Å
F ×1 at 0.5856 0.2181 0.2925; neighbours 1 Li at 2.06 Å, 3 Fe at 2.07–2.21 Å
F ×1 at 0.1050 0.1934 0.8092; neighbours 2 Li at 1.94–2.32 Å, 2 Fe at 2.03–2.10 Å
F ×1 at 0.5029 0.6874 0.3880; neighbours 1 Li at 1.90 Å, 3 Fe at 2.06–2.27 Å
Volume 218.4 Å³ per formula unit, formation energy −1166 kcal/mol

### NdPdGe2
Space group Cmcm (No. 63), 16 atoms in the conventional cell
Cell: a = 4.257 Å, b = 17.267 Å, c = 4.301 Å
Nd ×4 at 0.5000 0.6066 0.2500; neighbours 10 Ge at 3.25–3.29 Å, 5 Pd at 3.26–3.74 Å, 6 Nd at 4.26–4.30 Å
Ge ×4 at 0.5000 0.9632 0.2500; neighbours 1 Pd at 2.41 Å, 2 Ge at 2.50 Å, 6 Nd at 3.26 Å
Ge ×4 at 0.0000 0.7491 0.2500; neighbours 4 Pd at 2.49 Å, 4 Nd at 3.25–3.29 Å
Pd ×4 at 0.5000 0.8234 0.2500; neighbours 5 Ge at 2.41–2.49 Å, 5 Nd at 3.26–3.74 Å
Volume 79.0 Å³ per formula unit, formation energy −81 kcal/mol

### Co3AlF15
Space group P2_1/m (No. 11), 38 atoms in the conventional cell
Cell: a = 6.124 Å, b = 10.018 Å, c = 8.909 Å, β = 103.85 °
Al ×2 at 0.4137 0.7500 0.7515; neighbours 4 F at 1.64–1.73 Å
Co ×2 at 0.0000 0.5000 0.0000; neighbours 6 F at 1.69–1.79 Å
Co ×4 at 0.0389 0.4963 0.3429; neighbours 6 F at 1.71–2.09 Å
F ×2 at 0.5330 0.7500 0.9373; neighbours 1 Al at 1.64 Å
F ×2 at 0.5746 0.7500 0.2237
F ×2 at 0.5786 0.7500 0.6307; neighbours 1 Al at 1.64 Å
F ×4 at 0.0878 0.4025 0.8561; neighbours 2 Co at 1.79–2.03 Å
F ×4 at 0.1054 0.3883 0.1577; neighbours 2 Co at 1.79–2.09 Å
F ×4 at 0.1006 0.3945 0.5330; neighbours 2 Co at 1.90–1.94 Å
F ×4 at 0.7509 0.0808 0.9602; neighbours 1 Co at 1.69 Å
F ×4 at 0.7673 0.1155 0.2873; neighbours 1 Al at 1.73 Å, 1 Co at 1.97 Å
F ×4 at 0.7022 0.0691 0.6288; neighbours 1 Co at 1.71 Å
Volume 265.4 Å³ per formula unit, formation energy −822 kcal/mol